Crystal structures (computed, ±0.03 eV per atom)

### NaIn2Zr2P3S3O24
Space group P1 (No. 1), 105 atoms in the conventional cell
Cell: a = 8.699 Å, b = 8.711 Å, c = 22.883 Å, α = 89.84 °, β = 89.69 °, γ = 60.10 °
Na: neighbours 5 to 6 O at 2.32–2.83 Å
Zr: neighbours 6 O at 1.95–2.19 Å
In: neighbours 6 O at 2.02–2.25 Å
P: neighbours 4 O at 1.50–1.56 Å
S: neighbours 4 O at 1.45–1.49 Å
O: neighbours 0 to 1 P at 1.50–1.56 Å, 0 to 1 Zr at 1.95–2.19 Å, 0 to 1 S at 1.45–1.49 Å, 0 to 1 In at 2.02–2.25 Å, 0 to 1 Na at 2.32–2.83 Å
Volume 501.1 Å³ per formula unit, formation energy -82.95 eV per formula unit

### Na3ScInP3O12
Space group P1 (No. 1), 120 atoms in the conventional cell
Cell: a = 8.931 Å, b = 8.937 Å, c = 22.025 Å, α = 90.11 °, β = 90.23 °, γ = 119.93 °
Na: neighbours 5 to 8 O at 2.26–3.04 Å
Sc: neighbours 6 O at 1.98–2.16 Å
In: neighbours 6 O at 2.05–2.22 Å
P: neighbours 4 O at 1.51–1.55 Å
O: neighbours 1 P at 1.51–1.55 Å, 0 to 1 In at 2.05–2.22 Å, 0 to 3 Na at 2.26–3.04 Å, 0 to 1 Sc at 1.98–2.16 Å
Volume 253.9 Å³ per formula unit, formation energy -54.59 eV per formula unit

### Na4ScInSiP2O12
Space group P1 (No. 1), 126 atoms in the conventional cell
Cell: a = 9.087 Å, b = 9.087 Å, c = 21.617 Å, α = 89.95 °, β = 89.87 °, γ = 60.04 °
Na: neighbours 6 to 7 O at 2.34–3.04 Å
Sc: neighbours 6 O at 1.96–2.20 Å
In: neighbours 6 O at 2.03–2.23 Å
Si: neighbours 4 O at 1.61–1.63 Å
P: neighbours 4 O at 1.53 Å
O: neighbours 0 to 1 P at 1.53 Å, 0 to 1 Sc at 1.96–2.20 Å, 1 to 3 Na at 2.34–3.04 Å, 0 to 1 Si at 1.61–1.63 Å, 0 to 1 In at 2.03–2.23 Å
Volume 257.8 Å³ per formula unit, formation energy -57.60 eV per formula unit

### Na7In4SiP5O24
Space group P1 (No. 1), 123 atoms in the conventional cell
Cell: a = 9.011 Å, b = 9.015 Å, c = 21.830 Å, α = 89.94 °, β = 89.66 °, γ = 60.02 °
Na: neighbours 6 to 8 O at 2.33–3.05 Å
In: neighbours 6 O at 2.03–2.22 Å
Si: neighbours 4 O at 1.61–1.64 Å
P: neighbours 4 O at 1.52–1.55 Å
O: neighbours 0 to 1 P at 1.52–1.55 Å, 1 In at 2.03–2.22 Å, 1 to 3 Na at 2.33–3.05 Å, 0 to 1 Si at 1.61–1.64 Å
Volume 512.1 Å³ per formula unit, formation energy -101.09 eV per formula unit

### Na4In2SiP2O12
Space group Cc (No. 9), 252 atoms in the conventional cell
Cell: a = 15.810 Å, b = 9.124 Å, c = 21.598 Å, β = 90.03 °
Na: neighbours 6 to 7 O at 2.35–2.98 Å
In: neighbours 6 O at 2.03–2.22 Å
Si: neighbours 4 O at 1.61–1.63 Å
P: neighbours 4 O at 1.53 Å
O: neighbours 0 to 1 P at 1.53 Å, 1 In at 2.03–2.22 Å, 1 to 3 Na at 2.35–2.98 Å, 0 to 1 Si at 1.61–1.63 Å
Volume 259.6 Å³ per formula unit, formation energy -52.06 eV per formula unit

### Na4InSnSi2PO12
Space group Cc (No. 9), 84 atoms in the conventional cell
Cell: a = 15.381 Å, b = 9.063 Å, c = 8.965 Å, β = 124.57 °
Na ×4 at 0.1781 0.9259 0.6149; neighbours 7 O at 2.39–2.84 Å
Na ×4 at 0.0261 0.3825 0.2334; neighbours 7 O at 2.34–3.01 Å
Na ×4 at 0.3179 0.4452 0.8908; neighbours 7 O at 2.40–2.85 Å
Na ×4 at 0.2625 0.2479 0.5159; neighbours 6 O at 2.38–2.58 Å
In ×4 at 0.3923 0.2544 0.3414; neighbours 6 O at 2.03–2.24 Å
Si ×4 at 0.0001 0.0482 0.2561; neighbours 4 O at 1.60–1.64 Å
Si ×4 at 0.1472 0.5944 0.5392; neighbours 4 O at 1.59–1.64 Å
Sn ×4 at 0.1060 0.2517 0.6534; neighbours 6 O at 2.00–2.14 Å
P ×4 at 0.3465 0.1025 0.9569; neighbours 4 O at 1.52–1.55 Å
O ×4 at 0.3225 0.1355 0.0960; neighbours 1 P at 1.52 Å, 1 In at 2.12 Å, 1 Na at 2.39 Å
O ×4 at 0.4158 0.4585 0.2717; neighbours 1 Si at 1.60 Å, 1 In at 2.05 Å, 2 Na at 2.45–2.85 Å
O ×4 at 0.5337 0.1480 0.4817; neighbours 1 Si at 1.59 Å, 1 In at 2.03 Å, 1 Na at 2.34 Å
O ×4 at 0.1613 0.3767 0.8735; neighbours 1 Si at 1.64 Å, 1 Sn at 2.00 Å, 2 Na at 2.40–2.78 Å
O ×4 at 0.0765 0.0630 0.7338; neighbours 1 Si at 1.64 Å, 1 Sn at 2.01 Å, 2 Na at 2.65–2.84 Å
O ×4 at 0.9550 0.3357 0.5168; neighbours 1 P at 1.54 Å, 1 Sn at 2.06 Å, 1 Na at 3.01 Å
O ×4 at 0.2331 0.3248 0.2293; neighbours 1 Si at 1.62 Å, 1 In at 2.15 Å, 3 Na at 2.44 Å
O ×4 at 0.4304 0.3379 0.5922; neighbours 1 Si at 1.61 Å, 1 In at 2.12 Å, 3 Na at 2.38–2.56 Å
O ×4 at 0.3385 0.0637 0.4284; neighbours 1 P at 1.52 Å, 1 In at 2.24 Å, 3 Na at 2.41–2.66 Å
O ×4 at 0.2651 0.1804 0.7754; neighbours 1 P at 1.55 Å, 1 Sn at 2.14 Å, 3 Na at 2.38–2.65 Å
O ×4 at 0.0852 0.1426 0.4383; neighbours 1 Si at 1.64 Å, 1 Sn at 2.02 Å, 3 Na at 2.42–2.65 Å
O ×4 at 0.1562 0.4140 0.5607; neighbours 1 Si at 1.64 Å, 1 Sn at 2.04 Å, 3 Na at 2.42–2.58 Å
Volume 257.2 Å³ per formula unit, formation energy -52.60 eV per formula unit

### Na7In2Sn2Si3P3O24
Space group P1 (No. 1), 123 atoms in the conventional cell
Cell: a = 8.949 Å, b = 8.961 Å, c = 21.845 Å, α = 89.87 °, β = 89.66 °, γ = 60.05 °
Na: neighbours 6 to 8 O at 2.26–3.05 Å
In: neighbours 6 O at 2.04–2.31 Å
Si: neighbours 4 O at 1.60–1.66 Å
Sn: neighbours 6 O at 1.96–2.15 Å
P: neighbours 4 O at 1.51–1.55 Å
O: neighbours 0 to 1 P at 1.51–1.55 Å, 0 to 1 Sn at 1.96–2.15 Å, 1 to 3 Na at 2.26–3.05 Å, 0 to 1 Si at 1.60–1.66 Å, 0 to 1 In at 2.04–2.31 Å
Volume 506.0 Å³ per formula unit, formation energy -102.25 eV per formula unit

### Na6In3TaSi2P4O24
Space group P1 (No. 1), 40 atoms in the conventional cell
Cell: a = 8.944 Å, b = 8.947 Å, c = 8.957 Å, α = 60.12 °, β = 60.40 °, γ = 60.14 °
Na ×1 at 0.9987 0.4936 0.9956; neighbours 6 O at 2.40–2.52 Å
Na ×1 at 0.4827 0.9977 0.4822; neighbours 6 O at 2.37–3.00 Å
Na ×1 at 0.4143 0.2632 0.7117; neighbours 6 O at 2.28–2.67 Å
Na ×1 at 0.6257 0.7620 0.2291; neighbours 6 O at 2.37–2.53 Å
Na ×1 at 0.8745 0.1130 0.2678; neighbours 7 O at 2.33–2.87 Å
Na ×1 at 0.0942 0.8835 0.7605; neighbours 8 O at 2.37–2.85 Å
Ta ×1 at 0.3477 0.8503 0.9493; neighbours 6 O at 1.88–2.07 Å
In ×1 at 0.1469 0.6527 0.5560; neighbours 6 O at 2.05–2.24 Å
In ×1 at 0.8508 0.3572 0.4431; neighbours 6 O at 2.11–2.33 Å
In ×1 at 0.6551 0.1539 0.0505; neighbours 6 O at 2.05–2.24 Å
Si ×1 at 0.7506 0.9529 0.7533; neighbours 4 O at 1.59–1.67 Å
Si ×1 at 0.2410 0.0464 0.2649; neighbours 4 O at 1.60–1.70 Å
P ×1 at 0.0444 0.2466 0.7695; neighbours 4 O at 1.52–1.59 Å
P ×1 at 0.9621 0.7451 0.2383; neighbours 4 O at 1.50–1.56 Å
P ×1 at 0.4663 0.5606 0.7314; neighbours 4 O at 1.50–1.56 Å
P ×1 at 0.5374 0.4508 0.2561; neighbours 4 O at 1.51–1.57 Å
O ×1 at 0.2859 0.5584 0.7529; neighbours 1 P at 1.54 Å, 1 In at 2.24 Å, 3 Na at 2.44–2.55 Å
O ×1 at 0.5540 0.9297 0.8079; neighbours 1 Si at 1.67 Å, 1 Ta at 1.90 Å, 2 Na at 2.45–3.00 Å
O ×1 at 0.7146 0.4618 0.2287; neighbours 1 P at 1.53 Å, 1 In at 2.33 Å, 3 Na at 2.39–2.62 Å
O ×1 at 0.4295 0.0647 0.2178; neighbours 1 Si at 1.60 Å, 1 In at 2.09 Å, 2 Na at 2.37 Å
O ×1 at 0.9915 0.2727 0.6193; neighbours 1 P at 1.52 Å, 1 In at 2.11 Å, 1 Na at 2.85 Å
O ×1 at 0.9015 0.2049 0.9563; neighbours 1 P at 1.52 Å, 1 In at 2.13 Å, 1 Na at 2.40 Å
O ×1 at 0.0287 0.6854 0.3901; neighbours 1 P at 1.50 Å, 1 In at 2.06 Å
O ×1 at 0.1118 0.8004 0.0524; neighbours 1 P at 1.56 Å, 1 Ta at 2.03 Å, 1 Na at 2.40 Å
O ×1 at 0.9111 0.7653 0.7362; neighbours 1 Si at 1.59 Å, 1 In at 2.05 Å, 2 Na at 2.48 Å
O ×1 at 0.4230 0.7403 0.7564; neighbours 1 P at 1.56 Å, 1 Ta at 2.07 Å, 2 Na at 2.43–2.55 Å
O ×1 at 0.0659 0.2289 0.2528; neighbours 1 Si at 1.60 Å, 1 In at 2.11 Å, 2 Na at 2.33–2.41 Å
O ×1 at 0.5691 0.2680 0.2543; neighbours 1 P at 1.52 Å, 1 In at 2.16 Å, 2 Na at 2.41–2.45 Å
O ×1 at 0.7481 0.1380 0.5755; neighbours 1 Si at 1.63 Å, 1 In at 2.12 Å, 2 Na at 2.47–2.49 Å
O ×1 at 0.5408 0.3952 0.8749; neighbours 1 P at 1.50 Å, 1 In at 2.05 Å
O ×1 at 0.2099 0.8857 0.4575; neighbours 1 Si at 1.60 Å, 1 In at 2.07 Å, 1 Na at 2.37 Å
O ×1 at 0.4664 0.6125 0.0967; neighbours 1 P at 1.57 Å, 1 Ta at 1.93 Å
O ×1 at 0.7538 0.9744 0.9193; neighbours 1 Si at 1.61 Å, 1 In at 2.05 Å, 2 Na at 2.52 Å
O ×1 at 0.6063 0.5639 0.5412; neighbours 1 P at 1.53 Å, 1 In at 2.16 Å, 1 Na at 2.42 Å
O ×1 at 0.2639 0.9685 0.1135; neighbours 1 Si at 1.70 Å, 1 Ta at 1.88 Å, 1 Na at 2.87 Å
O ×1 at 0.3952 0.4757 0.4344; neighbours 1 P at 1.51 Å, 1 In at 2.11 Å, 1 Na at 2.28 Å
O ×1 at 0.0976 0.3969 0.7432; neighbours 1 P at 1.52 Å, 1 In at 2.17 Å, 2 Na at 2.39–2.42 Å
O ×1 at 0.2254 0.0740 0.7686; neighbours 1 P at 1.59 Å, 1 Ta at 2.04 Å, 3 Na at 2.55–2.67 Å
O ×1 at 0.9282 0.5946 0.2373; neighbours 1 P at 1.53 Å, 1 In at 2.17 Å, 2 Na at 2.37–2.44 Å
O ×1 at 0.7855 0.9107 0.2536; neighbours 1 P at 1.54 Å, 1 In at 2.24 Å, 3 Na at 2.39–2.52 Å
Volume 509.3 Å³ per formula unit, formation energy -102.76 eV per formula unit


Na3In2Ta2SiP5O24
Space group P1 (No. 1), 111 atoms in the conventional cell
Cell: a = 8.733 Å, b = 8.751 Å, c = 22.212 Å, α = 90.31 °, β = 90.31 °, γ = 119.90 °
Na: neighbours 6 to 8 O at 2.24–2.98 Å
Ta: neighbours 6 O at 1.87–2.07 Å
In: neighbours 6 O at 2.01–2.19 Å
Si: neighbours 4 O at 1.57–1.68 Å
P: neighbours 4 O at 1.48–1.59 Å
O: neighbours 0 to 1 P at 1.48–1.59 Å, 0 to 1 Ta at 1.87–2.07 Å, 0 to 2 Na at 2.24–2.98 Å, 0 to 1 Si at 1.57–1.68 Å, 0 to 1 In at 2.01–2.19 Å
Volume 490.5 Å³ per formula unit, formation energy -97.05 eV per formula unit

Na6In3TaSi2P4O24
Space group P1 (No. 1), 120 atoms in the conventional cell
Cell: a = 8.934 Å, b = 8.947 Å, c = 22.185 Å, α = 90.09 °, β = 90.16 °, γ = 119.93 °
Na: neighbours 5 to 8 O at 2.26–3.03 Å
Ta: neighbours 6 O at 1.89–2.07 Å
In: neighbours 6 O at 2.00–2.29 Å
Si: neighbours 4 O at 1.58–1.69 Å
P: neighbours 4 O at 1.50–1.57 Å
O: neighbours 0 to 1 Si at 1.58–1.69 Å, 0 to 1 In at 2.00–2.29 Å, 0 to 3 Na at 2.26–3.03 Å, 0 to 1 P at 1.50–1.57 Å, 0 to 1 Ta at 1.89–2.07 Å
Volume 512.3 Å³ per formula unit, formation energy -102.81 eV per formula unit